Crystal structure (calculated, ±5 kJ/mol per atom)

Y2ZnHg
Space group Imm2 (No. 44), 8 atoms in the conventional cell
Cell: a = 3.722 Å, b = 8.721 Å, c = 6.196 Å
Y ×4 at 0.5000 0.2056 0.6691; neighbours 3 Zn at 2.99–3.02 Å, 4 Hg at 3.15–4.02 Å, 7 Y at 3.59–3.72 Å
Zn ×2 at 0.0000 0.0000 0.9114; neighbours 2 Hg at 2.81 Å, 6 Y at 2.99–3.02 Å
Hg ×2 at 0.5000 0.0000 0.2505; neighbours 2 Zn at 2.81 Å, 8 Y at 3.15–4.02 Å
Volume 100.6 Å³ per formula unit, formation energy −109 kJ/mol